## Crystal structures (computed, machine-learned potential, ±5 kJ/mol per atom)

SrCeEuNbO6
Space group P-1 (No. 2), 20 atoms in the conventional cell
Cell: a = 5.839 Å, b = 6.005 Å, c = 8.336 Å, α = 89.99 °, β = 89.69 °, γ = 89.99 °
Sr ×2 at 0.0122 0.9529 0.2481; neighbours 8 O at 2.48–3.01 Å
Ce ×1 at 0.0000 0.5000 0.0000; neighbours 6 O at 2.34–2.36 Å
Ce ×1 at 0.5000 0.0000 0.5000; neighbours 6 O at 2.34–2.36 Å
Eu ×2 at 0.4866 0.4531 0.2514; neighbours 8 O at 2.47–3.01 Å
Nb ×1 at 0.5000 0.0000 0.0000; neighbours 6 O at 1.99–2.01 Å
Nb ×1 at 0.0000 0.5000 0.5000; neighbours 6 O at 1.99–2.01 Å
O ×2 at 0.7758 0.8157 0.9529; neighbours 1 Nb at 1.99 Å, 1 Ce at 2.34 Å, 2 Sr at 2.50–2.95 Å, 1 Eu at 2.81 Å
O ×2 at 0.7258 0.3145 0.5494; neighbours 1 Nb at 1.99 Å, 1 Ce at 2.34 Å, 2 Eu at 2.49–2.97 Å, 1 Sr at 2.79 Å
O ×2 at 0.6800 0.2738 0.9417; neighbours 1 Nb at 2.01 Å, 1 Ce at 2.36 Å, 2 Eu at 2.50–3.01 Å, 1 Sr at 2.75 Å
O ×2 at 0.8200 0.7735 0.5578; neighbours 1 Nb at 2.01 Å, 1 Ce at 2.36 Å, 2 Sr at 2.51–3.01 Å, 1 Eu at 2.75 Å
O ×2 at 0.5977 0.0394 0.2275; neighbours 1 Nb at 2.00 Å, 1 Ce at 2.35 Å, 1 Sr at 2.48 Å, 1 Eu at 2.58 Å
O ×2 at 0.8996 0.5378 0.2726; neighbours 1 Nb at 2.00 Å, 1 Ce at 2.35 Å, 1 Eu at 2.47 Å, 1 Sr at 2.59 Å
Volume 146.1 Å³ per formula unit, formation energy -3222 kJ/mol

Sr2CdWO6
Space group Fm-3m (No. 225), 40 atoms in the conventional cell
Cell: a = 8.183 Å
Sr ×8 at 0.2500 0.7500 0.2500; neighbours 12 O at 2.90 Å
Cd ×4 at 0.5000 0.0000 0.5000; neighbours 6 O at 2.19 Å
W ×4 at 0.0000 0.0000 0.5000; neighbours 6 O at 1.90 Å
O ×24 at 0.0000 0.2677 0.0000; neighbours 1 W at 1.90 Å, 1 Cd at 2.19 Å, 4 Sr at 2.90 Å
Volume 137.0 Å³ per formula unit, formation energy -2489 kJ/mol
Same arrangement of atoms: K2NaNdF6, Ba2DySbO6, Ba2SmWO6, Rb2NaPrCl6

MgY2Os
Space group Fm-3m (No. 225), 16 atoms in the conventional cell
Cell: a = 7.044 Å
Y ×8 at 0.7500 0.7500 0.7500; neighbours 4 Mg at 3.05 Å, 4 Os at 3.05 Å, 6 Y at 3.52 Å
Mg ×4 at 0.5000 0.0000 0.5000; neighbours 8 Y at 3.05 Å, 6 Os at 3.52 Å
Os ×4 at 0.0000 0.0000 0.5000; neighbours 8 Y at 3.05 Å, 6 Mg at 3.52 Å
Volume 87.4 Å³ per formula unit, formation energy -38 kJ/mol
Same arrangement of atoms: Hf2MoRh, Sc2AgIn, Sc2OsAl, Sc2NiPt

## Crystal structure (±0.7 kcal/mol per atom)

### Li7Mn3W2O16
Space group P1 (No. 1), 28 atoms in the conventional cell
Cell: a = 5.737 Å, b = 5.751 Å, c = 9.542 Å, α = 88.97 °, β = 89.91 °, γ = 60.42 °
Li ×1 at 0.1813 0.6683 0.2054; neighbours 6 O at 1.92–2.22 Å
Li ×1 at 0.3314 0.3149 0.9037; neighbours 4 O at 1.91–2.06 Å
Li ×1 at 0.0042 0.0083 0.9957; neighbours 4 O at 1.82–1.95 Å
Li ×1 at 0.0226 0.9947 0.4844; neighbours 4 O at 1.84–2.01 Å
Li ×1 at 0.6602 0.1581 0.2072; neighbours 6 O at 1.97–2.23 Å
Li ×1 at 0.8440 0.8206 0.7155; neighbours 6 O at 1.94–2.13 Å
Li ×1 at 0.6433 0.6958 0.4121; neighbours 4 O at 1.90–1.92 Å
Mn ×1 at 0.1247 0.2325 0.2410; neighbours 5 O at 1.70–2.01 Å
Mn ×1 at 0.3492 0.8308 0.7168; neighbours 6 O at 1.82–2.10 Å
Mn ×1 at 0.8476 0.3375 0.7178; neighbours 6 O at 1.81–2.07 Å
W ×1 at 0.3694 0.3508 0.4873; neighbours 6 O at 1.77–2.20 Å
W ×1 at 0.6717 0.6642 0.9917; neighbours 6 O at 1.77–2.19 Å
O ×1 at 0.1797 0.6586 0.5895; neighbours 1 W at 1.85 Å, 2 Li at 1.94–2.07 Å, 1 Mn at 2.10 Å
O ×1 at 0.4814 0.4907 0.3548; neighbours 1 W at 1.77 Å, 3 Li at 1.91–2.20 Å
O ×1 at 0.3060 0.2890 0.1183; neighbours 1 Mn at 1.70 Å, 3 Li at 1.97–2.12 Å
O ×1 at 0.0220 0.0109 0.2914; neighbours 1 Mn at 1.71 Å, 3 Li at 1.84–1.98 Å
O ×1 at 0.0149 0.9999 0.8047; neighbours 2 Li at 1.82–1.94 Å, 2 Mn at 1.87 Å
O ×1 at 0.6746 0.1766 0.5889; neighbours 1 W at 1.80 Å, 2 Li at 2.01–2.13 Å, 1 Mn at 2.07 Å
O ×1 at 0.0095 0.4981 0.3534; neighbours 1 Mn at 1.73 Å, 2 Li at 1.92–2.20 Å, 1 W at 2.20 Å
O ×1 at 0.4279 0.0644 0.3634; neighbours 2 Li at 1.90–2.23 Å, 1 Mn at 1.90 Å, 1 W at 1.94 Å
O ×1 at 0.8131 0.8386 0.0740; neighbours 1 W at 1.77 Å, 3 Li at 1.93–2.22 Å
O ×1 at 0.1704 0.1679 0.6058; neighbours 2 Mn at 1.94–1.97 Å, 1 Li at 1.98 Å, 1 W at 2.20 Å
O ×1 at 0.5092 0.9504 0.8378; neighbours 1 Mn at 1.82 Å, 2 Li at 1.94–2.05 Å, 1 W at 2.03 Å
O ×1 at 0.9652 0.4896 0.8439; neighbours 1 Mn at 1.81 Å, 2 Li at 1.91–2.05 Å, 1 W at 2.05 Å
O ×1 at 0.6631 0.6579 0.6124; neighbours 2 Mn at 1.87 Å, 2 Li at 1.92–1.98 Å
O ×1 at 0.3515 0.7831 0.0677; neighbours 1 W at 1.77 Å, 2 Li at 1.88–1.93 Å
O ×1 at 0.5259 0.5030 0.8282; neighbours 2 Mn at 1.93 Å, 1 Li at 2.02 Å, 1 W at 2.19 Å
O ×1 at 0.8359 0.3446 0.0951; neighbours 1 W at 1.86 Å, 2 Li at 1.95–2.08 Å, 1 Mn at 2.01 Å
Volume 273.7 Å³ per formula unit, formation energy -1378 kcal/mol